Polymorphs of HfH3 (calculated, ±7 meV/atom)

1) I4/mmm, 27.5 Å³ per formula unit, relative energy 98 meV/atom
   Hf: 12 H at 2.13–2.15 Å
   H: 4 Hf at 2.13 Å
   H: 4 Hf at 2.15 Å

2) Pm-3m, 28.7 Å³ per formula unit, relative energy 95 meV/atom
   Hf: 12 H at 2.16 Å
   H: 4 Hf at 2.16 Å

3) P6_3/m, 35.0 Å³ per formula unit, relative energy 0 meV/atom
   Hf: 9 H at 2.02 Å
   H: 3 Hf at 2.02 Å